Y2IrAu polymorphs (calculated, ±7 meV/atom)

1) P4/mmm, 83.9 Å³ per formula unit, relative energy 7 meV/atom
   Y: 4 Au at 3.01 Å, 4 Ir at 3.01 Å, 6 Y at 3.42–3.50 Å
   Ir: 8 Y at 3.01 Å, 2 Ir at 3.42 Å
   Au: 8 Y at 3.01 Å

2) Fm-3m, 83.9 Å³ per formula unit, relative energy 0 meV/atom
   Y: 4 Ir at 3.01 Å, 4 Au at 3.01 Å, 6 Y at 3.47 Å
   Ir: 8 Y at 3.01 Å
   Au: 8 Y at 3.01 Å